Relaxed crystal structures (computed, machine-learned potential, ±1.2 kcal/mol per atom)

NiH8Cl2O4
Space group Pc (No. 7), 60 atoms in the conventional cell
Cell: a = 5.917 Å, b = 9.201 Å, c = 11.415 Å, β = 110.81 °
Ni ×2; neighbours 4 O at 2.03–2.08 Å, 2 Cl at 2.37–2.40 Å
Ni ×2; neighbours 4 O at 2.05–2.09 Å, 2 Cl at 2.36–2.38 Å
H ×2; neighbours 1 O at 0.98 Å
H ×2; neighbours 1 O at 0.97 Å
H ×2; neighbours 1 O at 0.98 Å
H ×2; neighbours 1 O at 0.98 Å
H ×2; neighbours 1 O at 0.98 Å
H ×2; neighbours 1 O at 0.98 Å
H ×2; neighbours 1 O at 0.97 Å
H ×2; neighbours 1 O at 0.97 Å
H ×2; neighbours 1 O at 0.98 Å
H ×2; neighbours 1 O at 0.98 Å
H ×2; neighbours 1 O at 0.98 Å
H ×2; neighbours 1 O at 0.98 Å
H ×2; neighbours 1 O at 0.97 Å
H ×2; neighbours 1 O at 0.97 Å
H ×2; neighbours 1 O at 0.97 Å
H ×2; neighbours 1 O at 0.97 Å
Cl ×2; neighbours 1 Ni at 2.40 Å
Cl ×2; neighbours 1 Ni at 2.38 Å
Cl ×2; neighbours 1 Ni at 2.37 Å
Cl ×2; neighbours 1 Ni at 2.36 Å
O ×2; neighbours 2 H at 0.98 Å, 1 Ni at 2.08 Å
O ×2; neighbours 2 H at 0.98 Å, 1 Ni at 2.07 Å
O ×2; neighbours 2 H at 0.97 Å, 1 Ni at 2.03 Å
O ×2; neighbours 2 H at 0.97 Å, 1 Ni at 2.08 Å
O ×2; neighbours 2 H at 0.97 Å, 1 Ni at 2.05 Å
O ×2; neighbours 2 H at 0.97 Å, 1 Ni at 2.05 Å
O ×2; neighbours 2 H at 0.98 Å, 1 Ni at 2.08 Å
O ×2; neighbours 2 H at 0.98 Å, 1 Ni at 2.09 Å
Volume 145.2 Å³ per formula unit, formation energy -390 kcal/mol

NiH12Cl2O12
Space group Pa-3 (No. 205), 108 atoms in the conventional cell
Cell: a = 10.144 Å
Ni ×4; neighbours 6 O at 2.05 Å
H ×24; neighbours 1 O at 0.97 Å
H ×24; neighbours 1 O at 0.97 Å
Cl ×8; neighbours 3 O at 1.49 Å
O ×24; neighbours 1 Cl at 1.49 Å
O ×24; neighbours 2 H at 0.97 Å, 1 Ni at 2.05 Å
Volume 261.0 Å³ per formula unit, formation energy -528 kcal/mol

NiH8Cl2O4
Space group P2_1 (No. 4), 60 atoms in the conventional cell
Cell: a = 5.919 Å, b = 9.170 Å, c = 10.833 Å, β = 100.54 °
Ni ×2; neighbours 4 O at 2.05–2.08 Å, 2 Cl at 2.37–2.40 Å
Ni ×2; neighbours 4 O at 2.04–2.12 Å, 2 Cl at 2.36–2.38 Å
H ×2; neighbours 1 O at 0.97 Å
H ×2; neighbours 1 O at 0.97 Å
H ×2; neighbours 1 O at 0.97 Å
H ×2; neighbours 1 O at 0.98 Å
H ×2; neighbours 1 O at 0.97 Å
H ×2; neighbours 1 O at 0.98 Å
H ×2; neighbours 1 O at 0.97 Å
H ×2; neighbours 1 O at 0.98 Å
H ×2; neighbours 1 O at 0.97 Å
H ×2; neighbours 1 O at 0.98 Å
H ×2; neighbours 1 O at 0.98 Å
H ×2; neighbours 1 O at 0.98 Å
H ×2; neighbours 1 O at 0.98 Å
H ×2; neighbours 1 O at 0.98 Å
H ×2; neighbours 1 O at 0.98 Å
H ×2; neighbours 1 O at 0.98 Å
Cl ×2; neighbours 1 Ni at 2.40 Å
Cl ×2; neighbours 1 Ni at 2.38 Å
Cl ×2; neighbours 1 Ni at 2.37 Å
Cl ×2; neighbours 1 Ni at 2.36 Å
O ×2; neighbours 2 H at 0.97 Å, 1 Ni at 2.07 Å
O ×2; neighbours 2 H at 0.97 Å, 1 Ni at 2.04 Å
O ×2; neighbours 2 H at 0.97 Å, 1 Ni at 2.05 Å
O ×2; neighbours 2 H at 0.97 Å, 1 Ni at 2.12 Å
O ×2; neighbours 2 H at 0.98 Å, 1 Ni at 2.08 Å
O ×2; neighbours 2 H at 0.98 Å, 1 Ni at 2.07 Å
O ×2; neighbours 2 H at 0.98 Å, 1 Ni at 2.06 Å
O ×2; neighbours 2 H at 0.98 Å, 1 Ni at 2.07 Å
Volume 144.5 Å³ per formula unit, formation energy -390 kcal/mol